Crystal structures (computed, from a machine-learned potential, ±0.7 kcal/mol per atom)

### Li3V3P4O16
Space group P2_1 (No. 4), 52 atoms in the conventional cell
Cell: a = 6.085 Å, b = 10.961 Å, c = 8.538 Å, β = 101.23 °
Li ×2 at 0.6477 0.6106 0.9334
Li ×2 at 0.1696 0.8849 0.9251
Li ×2 at 0.0777 0.1950 0.6575
V ×2 at 0.6071 0.9074 0.7276
V ×2 at 0.0692 0.5876 0.7221
V ×2 at 0.6077 0.3159 0.6726
P ×2 at 0.3546 0.3641 0.8999
P ×2 at 0.8715 0.1288 0.9166
P ×2 at 0.5314 0.5956 0.5998
P ×2 at 0.0764 0.9114 0.5875
O ×2 at 0.5781 0.4279 0.8932
O ×2 at 0.6564 0.8098 0.9365
O ×2 at 0.0860 0.0604 0.9199
O ×2 at 0.1482 0.6862 0.9235
O ×2 at 0.6650 0.0481 0.8511
O ×2 at 0.3553 0.2631 0.7736
O ×2 at 0.1509 0.4459 0.8428
O ×2 at 0.3595 0.6311 0.6992
O ×2 at 0.2897 0.9080 0.7203
O ×2 at 0.8590 0.2356 0.7982
O ×2 at 0.8904 0.8611 0.6712
O ×2 at 0.7546 0.5996 0.7191
O ×2 at 0.4688 0.1908 0.5268
O ×2 at 0.4911 0.4646 0.5288
O ×2 at 0.8846 0.3262 0.5447
O ×2 at 0.0184 0.0404 0.5218
Volume 279.3 Å³ per formula unit, formation energy -1534 kcal/mol

---

### LiVP4O12
Space group C2/c (No. 15), 72 atoms in the conventional cell
Cell: a = 15.151 Å, b = 7.235 Å, c = 9.515 Å, β = 122.09 °
Li ×4 at 0.5000 0.3047 0.2500
V ×4 at 0.5000 0.8616 0.2500
P ×8 at 0.1369 0.3321 0.6630
P ×8 at 0.1305 0.9224 0.6362
O ×8 at 0.1374 0.1225 0.7106
O ×8 at 0.4031 0.7035 0.2768
O ×8 at 0.2499 0.3914 0.7979
O ×8 at 0.4347 0.0795 0.2940
O ×8 at 0.3848 0.8579 0.0067
O ×8 at 0.4252 0.4229 0.0450
Volume 220.9 Å³ per formula unit, formation energy -1030 kcal/mol

---

### Li7V3P8O29
Space group Cc (No. 9), 188 atoms in the conventional cell
Cell: a = 16.819 Å, b = 9.651 Å, c = 13.675 Å, β = 90.03 °
Li ×4 at 0.4611 0.2365 0.4409
Li ×4 at 0.3344 0.0048 0.1187
Li ×4 at 0.1667 0.0738 0.4374
Li ×4 at 0.3415 0.5770 0.0644
Li ×4 at 0.1675 0.4908 0.8868
Li ×4 at 0.0492 0.7353 0.0631
Li ×4 at 0.3961 0.6864 0.4445
V ×4 at 0.2873 0.7254 0.2579
V ×4 at 0.2144 0.7780 0.7435
V ×4 at 0.0023 0.5739 0.2510
P ×4 at 0.4553 0.2170 0.6583
P ×4 at 0.3852 0.2998 0.1589
P ×4 at 0.3329 0.0102 0.3776
P ×4 at 0.3386 0.5711 0.8462
P ×4 at 0.1648 0.0709 0.6546
P ×4 at 0.1177 0.8030 0.3422
P ×4 at 0.1729 0.5098 0.1265
P ×4 at 0.0483 0.7192 0.8430
O ×4 at 0.0024 0.7526 0.9335
O ×4 at 0.4616 0.2168 0.1562
O ×4 at 0.3779 0.3723 0.4354
O ×4 at 0.3750 0.2923 0.6640
O ×4 at 0.4399 0.0625 0.6783
O ×4 at 0.4091 0.0812 0.3437
O ×4 at 0.3333 0.1456 0.8369
O ×4 at 0.3147 0.2008 0.1735
O ×4 at 0.3246 0.0036 0.4856
O ×4 at 0.2487 0.1284 0.6774
O ×4 at 0.2594 0.0812 0.3311
O ×4 at 0.3917 0.6061 0.7533
O ×4 at 0.3752 0.6109 0.5709
O ×4 at 0.3355 0.5869 0.3481
O ×4 at 0.1703 0.0851 0.1584
O ×4 at 0.1250 0.0976 0.9224
O ×4 at 0.2554 0.6287 0.8287
O ×4 at 0.2462 0.5815 0.1737
O ×4 at 0.1901 0.7046 0.3297
O ×4 at 0.1326 0.8694 0.0630
O ×4 at 0.1080 0.8823 0.2402
O ×4 at 0.1280 0.7944 0.8397
O ×4 at 0.1740 0.6436 0.6708
O ×4 at 0.1831 0.4956 0.5191
O ×4 at 0.0958 0.5790 0.1592
O ×4 at 0.0436 0.7129 0.3450
O ×4 at 0.0013 0.7762 0.7513
O ×4 at 0.4990 0.2454 0.5676
O ×4 at 0.0630 0.5648 0.8290
Volume 555.0 Å³ per formula unit, formation energy -2790 kcal/mol

---

### Li4V3P8O29
Space group Cc (No. 9), 176 atoms in the conventional cell
Cell: a = 16.543 Å, b = 9.555 Å, c = 14.193 Å, β = 94.97 °
Li ×4 at 0.5281 0.5200 0.9904
Li ×4 at 0.0681 0.7129 0.4563
Li ×4 at 0.1323 0.7924 0.9489
Li ×4 at 0.3533 0.5737 0.4353
V ×4 at 0.7865 0.7723 0.7520
V ×4 at 0.2243 0.7731 0.7726
V ×4 at 0.0051 0.5668 0.2369
P ×4 at 0.6597 0.5655 0.8425
P ×4 at 0.9095 0.8104 0.3346
P ×4 at 0.8208 0.4835 0.6412
P ×4 at 0.9662 0.7327 0.8318
P ×4 at 0.0403 0.7322 0.6577
P ×4 at 0.1103 0.8114 0.1580
P ×4 at 0.1747 0.4868 0.8730
P ×4 at 0.3362 0.5661 0.6596
O ×4 at 0.1063 0.1160 0.5662
O ×4 at 0.6809 0.5892 0.3539
O ×4 at 0.6072 0.4200 0.2414
O ×4 at 0.7365 0.6502 0.8317
O ×4 at 0.7516 0.5808 0.1900
O ×4 at 0.8263 0.7345 0.3333
O ×4 at 0.3614 0.4152 0.0642
O ×4 at 0.8782 0.7773 0.8436
O ×4 at 0.8279 0.6388 0.6898
O ×4 at 0.8128 0.5006 0.5389
O ×4 at 0.9007 0.5871 0.1840
O ×4 at 0.9777 0.7016 0.3362
O ×4 at 0.9812 0.7940 0.7290
O ×4 at 0.0222 0.7973 0.9055
O ×4 at 0.0262 0.8005 0.5649
O ×4 at 0.9707 0.5741 0.8211
O ×4 at 0.0364 0.7126 0.1649
O ×4 at 0.1087 0.8864 0.4162
O ×4 at 0.0204 0.5737 0.6516
O ×4 at 0.9084 0.1144 0.7342
O ×4 at 0.1248 0.7514 0.7069
O ×4 at 0.1046 0.5515 0.2911
O ×4 at 0.1844 0.6461 0.8710
O ×4 at 0.1872 0.7222 0.1786
O ×4 at 0.1465 0.5681 0.4618
O ×4 at 0.2596 0.6345 0.6859
O ×4 at 0.2522 0.5776 0.3398
O ×4 at 0.3268 0.5943 0.1826
O ×4 at 0.9222 0.0831 0.9099
Volume 558.7 Å³ per formula unit, formation energy -2458 kcal/mol

---

### Li9V6P16O58
Space group P1 (No. 1), 89 atoms in the conventional cell
Cell: a = 9.543 Å, b = 9.583 Å, c = 14.095 Å, α = 89.27 °, β = 89.27 °, γ = 60.32 °
Li: neighbours 3 to 5 O at 1.82–2.43 Å
V: neighbours 6 O at 1.74–2.02 Å
P: neighbours 4 O at 1.45–1.64 Å
O: neighbours 1 to 2 P at 1.45–1.64 Å, 0 to 2 Li at 1.82–2.43 Å, 0 to 1 V at 1.74–2.02 Å
Volume 1119.8 Å³ per formula unit, formation energy -5019 kcal/mol

---

### Li4V3P8O29
Space group P1 (No. 1), 88 atoms in the conventional cell
Cell: a = 9.521 Å, b = 9.557 Å, c = 13.978 Å, α = 88.21 °, β = 88.40 °, γ = 60.47 °
Li: neighbours 4 to 5 O at 1.82–2.39 Å
V: neighbours 6 O at 1.73–1.98 Å
P: neighbours 4 O at 1.45–1.63 Å
O: neighbours 1 to 2 P at 1.45–1.63 Å, 0 to 2 Li at 1.82–2.39 Å, 0 to 1 V at 1.73–1.98 Å
Volume 553.0 Å³ per formula unit, formation energy -2444 kcal/mol

---

### Li7V3P8O29
Space group P1 (No. 1), 94 atoms in the conventional cell
Cell: a = 9.654 Å, b = 9.660 Å, c = 13.680 Å, α = 89.72 °, β = 89.75 °, γ = 60.18 °
Li: neighbours 4 to 5 O at 1.79–2.37 Å
V: neighbours 6 O at 1.78–2.05 Å
P: neighbours 4 O at 1.47–1.62 Å
O: neighbours 1 to 2 P at 1.47–1.62 Å, 0 to 2 Li at 1.79–2.37 Å, 0 to 1 V at 1.78–2.05 Å
Volume 553.4 Å³ per formula unit, formation energy -2792 kcal/mol

---

### Li6V3P8O29
Space group P1 (No. 1), 92 atoms in the conventional cell
Cell: a = 9.580 Å, b = 9.588 Å, c = 13.743 Å, α = 89.91 °, β = 89.62 °, γ = 60.59 °
Li: neighbours 4 to 5 O at 1.81–2.41 Å
V: neighbours 6 O at 1.75–2.04 Å
P: neighbours 4 O at 1.46–1.60 Å
O: neighbours 1 to 2 P at 1.46–1.60 Å, 0 to 2 Li at 1.81–2.41 Å, 0 to 1 V at 1.75–2.04 Å
Volume 549.8 Å³ per formula unit, formation energy -2685 kcal/mol